Relaxed crystal structures (computed, ±0.05 eV per atom)

### Sc5Re2C7
Space group Cmmm (No. 65), 28 atoms in the conventional cell
Cell: a = 7.768 Å, b = 13.606 Å, c = 3.196 Å
Sc ×8 at 0.7105 0.6284 0.5000; neighbours 7 C at 2.25–2.88 Å, 4 Re at 3.00–3.12 Å, 7 Sc at 3.20–3.50 Å
Sc ×2 at 0.5000 0.0000 0.0000; neighbours 6 C at 2.26–2.53 Å, 2 Re at 2.94 Å, 10 Sc at 3.20–3.27 Å
Re ×4 at 0.5000 0.7840 0.0000; neighbours 4 C at 2.00–2.08 Å, 9 Sc at 2.94–3.12 Å, 2 Re at 3.20 Å
C ×2 at 0.5000 0.5000 0.0000; neighbours 2 C at 1.35 Å, 8 Sc at 2.88 Å
C ×4 at 0.7500 0.7500 0.0000; neighbours 2 Re at 2.00 Å, 4 Sc at 2.32 Å
C ×4 at 0.1737 0.0000 0.0000; neighbours 1 C at 1.35 Å, 5 Sc at 2.39–2.53 Å
C ×4 at 0.5000 0.8821 0.5000; neighbours 2 Re at 2.08 Å, 4 Sc at 2.25 Å
Volume 168.9 Å³ per formula unit, formation energy -7.86 eV per formula unit

### BeBO3
Space group P1 (No. 1), 5 atoms in the conventional cell
Cell: a = 2.541 Å, b = 4.286 Å, c = 4.663 Å, α = 115.08 °, β = 104.61 °, γ = 91.02 °
Be ×1 at 0.5931 0.4553 0.7241; neighbours 4 O at 1.55–1.68 Å
B ×1 at 0.9765 0.8585 0.4751; neighbours 4 O at 1.42–1.51 Å
O ×1 at 0.8828 0.7518 0.1161; neighbours 1 B at 1.49 Å, 1 Be at 1.68 Å
O ×1 at 0.4964 0.7080 0.5355; neighbours 2 B at 1.50–1.51 Å, 1 Be at 1.65 Å
O ×1 at 0.0513 0.2264 0.6493; neighbours 1 B at 1.42 Å, 2 Be at 1.55 Å
Volume 44.1 Å³ per formula unit, formation energy -11.50 eV per formula unit

### ZrRhGa
Space group P-62m (No. 189), 9 atoms in the conventional cell
Cell: a = 7.274 Å, c = 3.261 Å
Zr ×3 at 0.0000 0.3916 0.5000; neighbours 5 Rh at 2.77–2.85 Å, 6 Ga at 2.93–3.01 Å, 6 Zr at 3.26–3.89 Å
Ga ×3 at 0.0000 0.7256 0.0000; neighbours 4 Rh at 2.58–2.67 Å, 6 Zr at 2.93–3.01 Å
Rh ×2 at 0.3333 0.6667 0.0000; neighbours 3 Ga at 2.67 Å, 6 Zr at 2.77 Å, 2 Rh at 3.26 Å
Rh ×1 at 0.0000 0.0000 0.5000; neighbours 6 Ga at 2.58 Å, 3 Zr at 2.85 Å, 2 Rh at 3.26 Å
Volume 49.8 Å³ per formula unit, formation energy -2.69 eV per formula unit